# Lowest-energy products of mixtures of solids, 0 K (computed, machine-learned potential)

Cr2Te3 + BaTe: no products of lower energy found
GeF4 + PuF4: no products of lower energy found
MoO3 + BeO: no products of lower energy found
TcI4 + SbI3: no products of lower energy found
Gd2S3 + Ag2S: no products of lower energy found
Ta3N5 + Ge3N4: no products of lower energy found
2 CuCl2 + Hf → 2 Cu + HfCl4   -5.87 ± 0.14 eV
K2S + Ru: no products of lower energy found

* * *

6 AsBr3 + 11 Co ⟶ 2 CoAs3 + 9 CoBr2
Formation energies (kcal/mol): AsBr3 -44.59; Co 0.00; CoAs3 -31.73; CoBr2 -48.44.
ΔE = 2×(-31.73) + 9×(-48.44) − 6×(-44.59) − 11×(0.00) ≈ -232 ± 16 kcal/mol

HoI3 + Ce ⟶ Ho + CeI3
Formation energies (kcal/mol): HoI3 -139; Ce 0; Ho 0; CeI3 -157.
ΔE = 1×(0) + 1×(-157) − 1×(-139) − 1×(0) = -18 ± 2 kcal/mol

MgI2 + Bi: no products of lower energy found

SbBr3 + SiBr4: no products of lower energy found

EuF3 + Au: no products of lower energy found

HfI4 + Hg2I2: no products of lower energy found